# Polymorphs of Ca5Si2N6 (computed, machine-learned potential, ±8 kJ/mol)

a) C2/m, 183.3 Å³ per formula unit, energy above the lowest 0.0 kJ/mol; a = 6.232 Å, b = 9.968 Å, c = 11.953 Å, β = 99.2 °
   Ca: 5 to 6 N at 2.32–2.93 Å
   Si: 4 N at 1.73–1.83 Å, 1 Si at 2.37–2.52 Å
   N: 1 to 2 Si at 1.73–1.83 Å, 4 to 5 Ca at 2.32–2.93 Å
b) C2/c, 183.8 Å³ per formula unit, energy above the lowest 0.6 kJ/mol; a = 9.796 Å, b = 6.017 Å, c = 12.674 Å, β = 100.3 °
   Ca: 5 to 6 N at 2.31–2.95 Å
   Si: 4 N at 1.71–1.82 Å, 1 Si at 2.39 Å
   N: 1 to 2 Si at 1.71–1.82 Å, 4 to 5 Ca at 2.31–2.95 Å


# Bond lengths by coordination number

bond      neighbours  average length, median (Å)  average length, middle 80% (Å)  crystals  example
Ca(II)–N  4           2.48                        2.42–2.58                       31        SrCa5N4
Ca(II)–N  5           2.51                        2.47–2.57                       11        Ca3GaN3
Ca(II)–N  6           2.56                        2.48–2.73                       16        Ca3Y2N4


# Reaction energies between solids at 0 K

Ca3N2 + Nd2Se3 = 3 CaSe + 2 NdN   -479 ± 30 kJ/mol
2 Li3N + Sc2S3 = 3 Li2S + 2 ScN   -761 ± 40 kJ/mol
2 NaBr + Ag2Te = Na2Te + 2 AgBr   234 ± 20 kJ/mol
2 GaBr3 + Lu2Se3 = Ga2Se3 + 2 LuBr3   -125 ± 40 kJ/mol
Al2Se3 + 2 YF3 = 2 AlF3 + Y2Se3   -113 ± 40 kJ/mol
4 NaCl + HfBr4 = 4 NaBr + HfCl4   -64 ± 9 kJ/mol